Crystal structure (calculated, machine-learned potential, ±0.7 kcal/mol per atom)

### LiMnF4
Space group Pnna (No. 52), 24 atoms in the conventional cell
Cell: a = 5.075 Å, b = 9.413 Å, c = 5.504 Å
Li ×4 at 0.1636 0.7500 0.2500; neighbours 4 F at 1.96 Å
Mn ×4 at 0.2500 0.0000 0.6696; neighbours 6 F at 1.80–2.15 Å
F ×8 at 0.1054 0.1211 0.8838; neighbours 1 Mn at 1.80 Å, 1 Li at 1.97 Å
F ×8 at 0.1059 0.1139 0.4165; neighbours 2 Mn at 1.90–2.15 Å, 1 Li at 1.96 Å
Volume 65.7 Å³ per formula unit, formation energy -396 kcal/mol

* * *

Li2MnF5
Space group Pna2_1 (No. 33), 32 atoms in the conventional cell
Cell: a = 7.610 Å, b = 9.323 Å, c = 5.332 Å
Li ×4 at 0.9031 0.7828 0.7527; neighbours 3 F at 1.80–1.86 Å
Li ×4 at 0.0685 0.9300 0.2367; neighbours 5 F at 1.83–2.17 Å
Mn ×4 at 0.1805 0.5505 0.2512; neighbours 6 F at 1.81–2.09 Å
F ×4 at 0.0142 0.5050 0.0106; neighbours 2 Mn at 1.85–2.09 Å
F ×4 at 0.1157 0.7376 0.2533; neighbours 1 Mn at 1.81 Å, 1 Li at 1.83 Å
F ×4 at 0.1498 0.0888 0.9975; neighbours 3 Li at 1.86–2.17 Å, 1 Mn at 1.88 Å
F ×4 at 0.1195 0.0787 0.4896; neighbours 3 Li at 1.81–1.97 Å, 1 Mn at 2.08 Å
F ×4 at 0.2454 0.8616 0.7616; neighbours 1 Li at 1.80 Å, 1 Mn at 1.85 Å
Volume 94.6 Å³ per formula unit, formation energy -540 kcal/mol